## Crystal structures (calculated, ±1.2 kcal/mol per atom)

### Nd4Ge7
Space group C222_1 (No. 20), 44 atoms in the conventional cell
Cell: a = 5.938 Å, b = 13.885 Å, c = 11.856 Å
Nd ×4 at 0.0075 0.5000 0.5000
Nd ×4 at 0.5000 0.4963 0.2500
Nd ×8 at 0.2623 0.2446 0.6189
Ge ×4 at 0.0000 0.4399 0.2500
Ge ×8 at 0.1764 0.3508 0.8382
Ge ×8 at 0.2552 0.1719 0.8708
Ge ×8 at 0.0124 0.0879 0.4898
Volume 244.4 Å³ per formula unit, formation energy -211 kcal/mol

### Nd4Ge13
Space group P1 (No. 1), 17 atoms in the conventional cell
Cell: a = 4.016 Å, b = 4.103 Å, c = 22.182 Å, α = 88.30 °, β = 87.47 °, γ = 89.30 °
Nd ×1 at 0.9065 0.4425 0.3180
Nd ×1 at 0.4984 0.5116 0.8367
Nd ×1 at 0.4227 0.4617 0.1543
Nd ×1 at 0.0387 0.5368 0.6761
Ge ×1 at 0.9110 0.9527 0.1980
Ge ×1 at 0.5264 0.0300 0.7206
Ge ×1 at 0.3977 0.9472 0.2667
Ge ×1 at 0.0099 0.0188 0.7913
Ge ×1 at 0.0514 0.0497 0.4657
Ge ×1 at 0.4695 0.9944 0.9400
Ge ×1 at 0.4471 0.9779 0.0516
Ge ×1 at 0.1624 0.0535 0.5760
Ge ×1 at 0.7029 0.5548 0.4624
Ge ×1 at 0.9737 0.4988 0.9404
Ge ×1 at 0.9462 0.4760 0.0513
Ge ×1 at 0.5651 0.5440 0.5720
Ge ×1 at 0.4703 0.9497 0.3828
Volume 364.9 Å³ per formula unit, formation energy -167 kcal/mol

* * *

## Crystal structure

### NdGe2
Space group I4_1/amd (No. 141), 12 atoms in the conventional cell, origin choice 2
Cell: a = 4.070 Å, c = 15.963 Å
Nd ×4 at 0.5000 0.7500 0.8750; neighbours 12 Ge at 3.15–3.39 Å, 8 Nd at 4.07–4.48 Å
Ge ×8 at 0.0000 0.7500 0.2052; neighbours 3 Ge at 2.49–2.56 Å, 6 Nd at 3.15–3.39 Å
Volume 66.1 Å³ per formula unit, formation energy -47 kcal/mol
Same arrangement of atoms: GdGe2, TbSi2, HoSi2, YGe2